# Crystal structure (calculated, ±5 kJ/mol per atom)

MgScIr2
Space group Cm (No. 8), 8 atoms in the conventional cell
Cell: a = 9.923 Å, b = 2.971 Å, c = 4.639 Å, β = 110.56 °
Mg ×2 at 0.9824 0.0000 0.9329; neighbours 7 Ir at 2.70–2.84 Å, 4 Sc at 2.92–3.23 Å, 2 Mg at 2.97 Å
Sc ×2 at 0.2653 0.5000 0.3142; neighbours 7 Ir at 2.69–2.84 Å, 4 Mg at 2.92–3.23 Å, 2 Sc at 2.97 Å
Ir ×2 at 0.2368 0.0000 0.8126; neighbours 4 Sc at 2.69–2.84 Å, 5 Ir at 2.71–3.24 Å, 3 Mg at 2.74–2.77 Å
Ir ×2 at 0.0155 0.5000 0.4404; neighbours 4 Mg at 2.70–2.84 Å, 5 Ir at 2.71–3.24 Å, 3 Sc at 2.74–2.77 Å
Volume 64.0 Å³ per formula unit, formation energy -196 kJ/mol